## Relaxed crystal structure (calculated, ±0.03 eV per atom)

### NaCoO2
Space group R-3m (No. 166), 12 atoms in the conventional cell
Cell: a = 2.875 Å, c = 15.483 Å
Na ×3 at 0.6667 0.3333 0.3333; neighbours 6 O at 2.30 Å
Co ×3 at 0.3333 0.6667 0.1667; neighbours 6 O at 1.93 Å
O ×6 at 0.0000 0.0000 0.2304; neighbours 3 Co at 1.93 Å, 3 Na at 2.30 Å
Volume 37.0 Å³ per formula unit, formation energy -6.40 eV per formula unit
Same arrangement of atoms: TlTmO2, NaTiO2, RbNdSe2, RbLuS2


## Relaxed crystal structures (±0.05 eV/atom)

### Eu2BN2I
Space group P2_1/m (No. 11), 24 atoms in the conventional cell
Cell: a = 10.166 Å, b = 4.138 Å, c = 13.038 Å, β = 90.88 °
Eu ×2 at 0.6008 0.2500 0.3280; neighbours 3 N at 2.49 Å, 3 I at 3.47–3.50 Å
Eu ×2 at 0.0801 0.2500 0.4023; neighbours 3 N at 2.47 Å, 3 I at 3.40–3.42 Å
Eu ×2 at 0.1926 0.2500 0.8878; neighbours 3 N at 2.49 Å, 3 I at 3.44–3.54 Å
Eu ×2 at 0.6557 0.2500 0.8644; neighbours 3 N at 2.46–2.48 Å, 3 I at 3.43–3.52 Å
B ×2 at 0.1616 0.2500 0.6485; neighbours 2 N at 1.34 Å
B ×2 at 0.5806 0.2500 0.1028; neighbours 2 N at 1.34 Å
I ×2 at 0.0756 0.2500 0.1418; neighbours 6 Eu at 3.40–3.54 Å
I ×2 at 0.6522 0.2500 0.5942; neighbours 6 Eu at 3.42–3.52 Å
N ×2 at 0.2708 0.2500 0.7081; neighbours 1 B at 1.35 Å, 3 Eu at 2.49 Å
N ×2 at 0.4742 0.2500 0.1625; neighbours 1 B at 1.34 Å, 3 Eu at 2.48–2.50 Å
N ×2 at 0.6939 0.2500 0.0512; neighbours 1 B at 1.34 Å, 3 Eu at 2.46–2.49 Å
N ×2 at 0.0522 0.2500 0.5901; neighbours 1 B at 1.34 Å, 3 Eu at 2.47 Å
Volume 137.1 Å³ per formula unit, formation energy -1.446 eV/atom

### LaNi4Al
Space group P-6m2 (No. 187), 6 atoms in the conventional cell
Cell: a = 5.184 Å, c = 3.869 Å
La ×1 at 0.6667 0.3333 0.0000; neighbours 15 Ni at 2.99–3.23 Å, 3 Al at 2.99 Å, 2 La at 3.87 Å
Al ×1 at 0.0000 0.0000 0.0000; neighbours 9 Ni at 2.46–2.99 Å, 3 La at 2.99 Å
Ni ×1 at 0.3333 0.6667 0.0000; neighbours 6 Ni at 2.43 Å, 3 La at 2.99 Å, 3 Al at 2.99 Å
Ni ×3 at 0.6622 0.8311 0.5000; neighbours 6 Ni at 2.43–2.63 Å, 2 Al at 2.46 Å, 4 La at 3.23 Å
Volume 90.0 Å³ per formula unit, formation energy -0.398 eV/atom
Same arrangement of atoms: NdCo4Ga, HoNi4Al, TbFeNi4, PrCo4Al

### RbNa3
Space group I4/mmm (No. 139), 8 atoms in the conventional cell
Cell: a = 5.997 Å, c = 10.746 Å
Rb ×2 at 0.5000 0.5000 0.5000; neighbours 12 Na at 4.03–4.24 Å
Na ×4 at 0.5000 0.0000 0.7500; neighbours 4 Rb at 4.03 Å, 4 Na at 4.03 Å
Na ×2 at 0.0000 0.0000 0.5000; neighbours 8 Na at 4.03 Å, 4 Rb at 4.24 Å
Volume 193.2 Å³ per formula unit, formation energy 0.040 eV/atom

### Nd2Rh3P3
Space group R-3m (No. 166), 24 atoms in the conventional cell
Cell: a = 3.972 Å, c = 31.098 Å
Nd ×6 at 0.6667 0.3333 0.5838; neighbours 7 P at 2.83–3.55 Å, 7 Rh at 3.01–3.47 Å, 6 Nd at 3.97 Å
P ×6 at 0.6667 0.3333 0.4697; neighbours 3 Rh at 2.48 Å, 4 Nd at 2.83–3.55 Å
P ×3 at 0.3333 0.6667 0.6667; neighbours 6 Rh at 2.38 Å, 6 Nd at 3.45 Å
Rh ×6 at 0.0000 0.0000 0.3537; neighbours 3 P at 2.38 Å, 3 Rh at 2.62 Å, 4 Nd at 3.01–3.21 Å
Rh ×3 at 0.0000 0.0000 0.5000; neighbours 6 P at 2.48 Å, 6 Nd at 3.47 Å
Volume 141.7 Å³ per formula unit, formation energy -0.980 eV/atom
Same arrangement of atoms: Ce2Pt3Si3, Ce2Rh3P3, Pr2Pt3Si3, Tb2Pt3Si3

### Cu4Nd3P4O2
Space group I4/mmm (No. 139), 26 atoms in the conventional cell
Cell: a = 3.951 Å, c = 26.326 Å
Nd ×4 at 0.0000 0.0000 0.2952; neighbours 4 O at 2.31 Å, 4 P at 3.24 Å, 4 Cu at 3.50 Å
Nd ×2 at 0.0000 0.0000 0.0000; neighbours 10 P at 3.01–3.76 Å, 8 Cu at 3.19 Å, 4 Nd at 3.95 Å
Cu ×8 at 0.0000 0.5000 0.0950; neighbours 4 P at 2.34–2.42 Å, 4 Cu at 2.79 Å, 4 Nd at 3.19–3.50 Å
P ×4 at 0.0000 0.0000 0.4578; neighbours 1 P at 2.22 Å, 4 Cu at 2.42 Å, 4 Nd at 3.01 Å
P ×4 at 0.0000 0.0000 0.1428; neighbours 4 Cu at 2.34 Å, 5 Nd at 3.24–3.76 Å
O ×4 at 0.0000 0.5000 0.2500; neighbours 4 Nd at 2.31 Å
Volume 205.5 Å³ per formula unit, formation energy -1.540 eV/atom
Same arrangement of atoms: Cu4La3P4O2, Cu4Ce3P4O2

### Ca2La3Si3O13
Space group P6_3/m (No. 176), 42 atoms in the conventional cell
Cell: a = 9.649 Å, c = 7.089 Å
Ca ×4 at 0.6667 0.3333 0.5014; neighbours 9 O at 2.44–2.91 Å
La ×6 at 0.7312 0.9855 0.2500; neighbours 8 O at 2.37–3.39 Å
Si ×6 at 0.9684 0.3681 0.2500; neighbours 4 O at 1.62 Å
O ×6 at 0.8681 0.4619 0.2500; neighbours 1 Si at 1.62 Å, 1 La at 2.37 Å, 2 Ca at 2.47 Å
O ×12 at 0.9107 0.2465 0.4301; neighbours 1 Si at 1.63 Å, 2 La at 2.37–2.57 Å, 1 Ca at 2.91 Å
O ×6 at 0.5099 0.6695 0.2500; neighbours 1 Si at 1.62 Å, 2 Ca at 2.44 Å, 2 La at 2.71–3.39 Å
O ×2 at 0.0000 0.0000 0.2500; neighbours 3 La at 2.53 Å
Volume 285.8 Å³ per formula unit, formation energy -3.470 eV/atom